Relaxed crystal structures (computed, machine-learned potential, ±1.2 kcal/mol per atom)

### KRe4O8F13
Space group C2 (No. 5), 52 atoms in the conventional cell
Cell: a = 27.216 Å, b = 5.028 Å, c = 5.365 Å, β = 96.61 °
K ×2 at 0.0000 0.5333 0.0000; neighbours 10 F at 2.67–3.26 Å, 2 O at 2.89 Å
Re ×4 at 0.0753 0.9670 0.5649; neighbours 2 O at 1.67–1.69 Å, 4 F at 1.86–2.15 Å
Re ×4 at 0.1987 0.5173 0.1151; neighbours 2 O at 1.67 Å, 4 F at 1.83–2.11 Å
O ×4 at 0.0811 0.7974 0.2973; neighbours 1 Re at 1.69 Å, 1 K at 2.89 Å
O ×4 at 0.1324 0.0867 0.6430; neighbours 1 Re at 1.67 Å
O ×4 at 0.1493 0.3263 0.1470; neighbours 1 Re at 1.68 Å
O ×4 at 0.1820 0.8077 0.2326; neighbours 1 Re at 1.67 Å
F ×4 at 0.0478 0.2696 0.4056; neighbours 1 Re at 1.86 Å, 1 K at 2.74 Å
F ×4 at 0.0457 0.1028 0.8480; neighbours 1 Re at 1.92 Å, 2 K at 2.67–3.26 Å
F ×4 at 0.0809 0.6626 0.7663; neighbours 1 Re at 1.87 Å, 1 K at 2.73 Å
F ×4 at 0.1842 0.5940 0.7787; neighbours 1 Re at 1.84 Å
F ×4 at 0.2395 0.4011 0.3889; neighbours 1 Re at 1.83 Å
F ×4 at 0.2343 0.1985 0.9580; neighbours 2 Re at 2.10 Å
F ×2 at 0.5000 0.3288 0.5000; neighbours 2 Re at 2.15 Å, 2 K at 3.07 Å
Volume 364.6 Å³ per formula unit, formation energy −1245 kcal/mol

---

### SbOF
Space group Pbca (No. 61), 48 atoms in the conventional cell
Cell: a = 5.150 Å, b = 13.623 Å, c = 11.802 Å
Sb ×8 at 0.7572 0.0152 0.8393; neighbours 2 O at 1.95–1.99 Å, 1 F at 1.99 Å
Sb ×8 at 0.3087 0.2676 0.8989; neighbours 2 O at 1.94–1.97 Å, 1 F at 1.97 Å
O ×8 at 0.5371 0.7867 0.9613; neighbours 2 Sb at 1.94–1.97 Å
O ×8 at 0.4148 0.5752 0.7950; neighbours 2 Sb at 1.95–1.99 Å
F ×8 at 0.0786 0.8971 0.9545; neighbours 1 Sb at 1.97 Å
F ×8 at 0.8663 0.9026 0.7437; neighbours 1 Sb at 1.99 Å
Volume 51.7 Å³ per formula unit, formation energy −128 kcal/mol

---

### BaCuS2
Space group I-4m2 (No. 119), 8 atoms in the conventional cell
Cell: a = 4.018 Å, c = 10.783 Å
Ba ×2 at 0.0000 0.0000 0.5000; neighbours 10 S at 3.24–3.83 Å
Cu ×2 at 0.0000 0.5000 0.7500; neighbours 4 S at 2.31 Å
S ×4 at 0.5000 0.5000 0.6448; neighbours 2 Cu at 2.31 Å, 5 Ba at 3.24–3.83 Å
Volume 87.1 Å³ per formula unit, formation energy −112 kcal/mol

---

### RbVH6SeO9
Space group P2_1 (No. 4), 36 atoms in the conventional cell
Cell: a = 6.401 Å, b = 9.922 Å, c = 6.749 Å, β = 108.01 °
Rb ×2 at 0.8121 0.1517 0.3191; neighbours 11 O at 2.86–3.68 Å
V ×2 at 0.1234 0.9982 0.8875; neighbours 6 O at 1.62–2.25 Å
H ×2 at 0.2708 0.2043 0.1887; neighbours 1 O at 0.98 Å
H ×2 at 0.6055 0.8316 0.4204; neighbours 1 O at 0.97 Å
H ×2 at 0.4809 0.8548 0.1911; neighbours 1 O at 0.97 Å
H ×2 at 0.1830 0.2660 0.7666; neighbours 1 O at 0.99 Å
H ×2 at 0.3128 0.0745 0.3147; neighbours 1 O at 0.97 Å
H ×2 at 0.0273 0.7635 0.1555; neighbours 1 O at 0.97 Å
Se ×2 at 0.5810 0.0019 0.7677; neighbours 4 O at 1.61–1.66 Å
O ×2 at 0.9505 0.4471 0.3522; neighbours 1 V at 1.62 Å, 2 Rb at 3.04 Å
O ×2 at 0.8168 0.3581 0.9770; neighbours 1 V at 1.64 Å, 1 Rb at 3.09 Å
O ×2 at 0.9361 0.7089 0.2160; neighbours 2 H at 0.97 Å, 1 V at 2.20 Å, 1 Rb at 3.10 Å
O ×2 at 0.7877 0.6136 0.8112; neighbours 2 H at 0.97 Å, 1 V at 2.25 Å, 2 Rb at 2.98–3.68 Å
O ×2 at 0.4327 0.0506 0.9173; neighbours 1 Se at 1.66 Å, 1 V at 2.00 Å, 1 Rb at 3.19 Å
O ×2 at 0.8318 0.0293 0.9275; neighbours 1 Se at 1.66 Å, 1 V at 1.99 Å, 1 Rb at 2.95 Å
O ×2 at 0.5291 0.0966 0.5642; neighbours 1 Se at 1.61 Å, 1 Rb at 2.86 Å
O ×2 at 0.4521 0.3430 0.2897; neighbours 1 Se at 1.62 Å, 1 Rb at 2.94 Å
O ×2 at 0.6263 0.8623 0.2915; neighbours 2 H at 0.97 Å, 1 Rb at 3.09 Å
Volume 203.8 Å³ per formula unit, formation energy −594 kcal/mol

---

### Sr4Ca4Co7CuO20
Space group P1 (No. 1), 144 atoms in the conventional cell
Cell: a = 10.658 Å, b = 10.942 Å, c = 17.212 Å, α = 108.49 °, β = 107.96 °, γ = 90.09 °
Sr: neighbours 9 O at 2.34–3.23 Å
Ca: neighbours 8 to 9 O at 2.24–3.15 Å
Co: neighbours 4 to 6 O at 1.78–2.40 Å
Cu: neighbours 4 O at 1.87–2.19 Å
O: neighbours 0 to 2 Co at 1.78–2.40 Å, 0 to 4 Ca at 2.24–3.15 Å, 0 to 4 Sr at 2.34–3.23 Å, 0 to 2 Cu at 1.87–2.19 Å
Volume 449.9 Å³ per formula unit, formation energy −1718 kcal/mol

---

### PrSI
Space group Pbca (No. 61), 24 atoms in the conventional cell
Cell: a = 6.981 Å, b = 14.121 Å, c = 7.263 Å
Pr ×8 at 0.2583 0.0833 0.9689; neighbours 4 S at 2.80–2.83 Å, 4 I at 3.22–4.12 Å
S ×8 at 0.9986 0.4741 0.7410; neighbours 4 Pr at 2.80–2.83 Å
I ×8 at 0.1784 0.1995 0.5950; neighbours 4 Pr at 3.22–4.12 Å
Volume 89.5 Å³ per formula unit, formation energy −144 kcal/mol

---

### ZnO
Space group P6_3/mmc (No. 194), 24 atoms in the conventional cell
Cell: a = 2.995 Å, c = 29.861 Å
Zn ×4 at 0.6667 0.3333 0.3348; neighbours 6 O at 2.12 Å
Zn ×4 at 0.6667 0.3333 0.9174; neighbours 6 O at 2.12 Å
Zn ×2 at 0.0000 0.0000 0.7500; neighbours 6 O at 2.16 Å
Zn ×2 at 0.0000 0.0000 0.5000; neighbours 6 O at 2.12 Å
O ×4 at 0.6667 0.3333 0.4587; neighbours 6 Zn at 2.12 Å
O ×4 at 0.6667 0.3333 0.7064; neighbours 6 Zn at 2.12–2.16 Å
O ×4 at 0.0000 0.0000 0.6239; neighbours 6 Zn at 2.12 Å
Volume 19.3 Å³ per formula unit, formation energy −78 kcal/mol
Same arrangement of atoms: MgO

---

### Co3OF5
Space group P-1 (No. 2), 18 atoms in the conventional cell
Cell: a = 4.667 Å, b = 5.626 Å, c = 7.688 Å, α = 86.39 °, β = 88.85 °, γ = 89.57 °
Co ×2 at 0.4734 0.3413 0.6892; neighbours 1 O at 1.74 Å, 5 F at 2.01–2.11 Å
Co ×1 at 0.5000 0.0000 0.0000; neighbours 4 F at 2.01–2.06 Å, 2 O at 2.08 Å
Co ×2 at 0.9950 0.1652 0.3368; neighbours 6 F at 1.99–2.03 Å
Co ×1 at 0.0000 0.5000 0.0000; neighbours 2 O at 1.98 Å, 4 F at 2.05–2.07 Å
O ×2 at 0.6963 0.6927 0.1070; neighbours 3 Co at 1.74–2.08 Å
F ×2 at 0.8025 0.1979 0.1040; neighbours 3 Co at 2.01–2.05 Å
F ×2 at 0.7960 0.8653 0.4355; neighbours 3 Co at 2.02 Å
F ×2 at 0.8024 0.5383 0.7613; neighbours 3 Co at 2.01–2.07 Å
F ×2 at 0.6876 0.3681 0.4447; neighbours 3 Co at 2.02–2.11 Å
F ×2 at 0.7016 0.0440 0.7595; neighbours 3 Co at 1.99–2.06 Å
Volume 100.7 Å³ per formula unit, formation energy −422 kcal/mol